Relaxed crystal structure (computed, ±0.05 eV/atom)

### LiAlH4
Space group Imma (No. 74), 24 atoms in the conventional cell
Cell: a = 5.384 Å, b = 6.489 Å, c = 6.545 Å
Li ×4 at 0.5000 0.5000 0.0000
Al ×4 at 0.5000 0.7500 0.4314
H ×8 at 0.5000 0.5459 0.2890
H ×8 at 0.2665 0.7500 0.9531
Volume 57.2 Å³ per formula unit, formation energy -0.186 eV/atom